Crystal structures (computed, ±0.7 kcal/mol per atom)

Li2Cr2O7
Space group P-1 (No. 2), 22 atoms in the conventional cell
Cell: a = 5.991 Å, b = 7.318 Å, c = 7.777 Å, α = 75.42 °, β = 69.86 °, γ = 89.39 °
Li ×2 at 0.1883 0.7455 0.6784; neighbours 4 O at 1.91–1.96 Å
Li ×2 at 0.2375 0.2553 0.0456; neighbours 4 O at 1.93–2.00 Å
Cr ×2 at 0.1833 0.7551 0.1137; neighbours 4 O at 1.61–1.77 Å
Cr ×2 at 0.2371 0.2439 0.4843; neighbours 4 O at 1.61–1.77 Å
O ×2 at 0.0399 0.3404 0.6612; neighbours 2 Cr at 1.77 Å
O ×2 at 0.0931 0.7016 0.9543; neighbours 1 Cr at 1.64 Å, 2 Li at 1.96–2.00 Å
O ×2 at 0.2171 0.9809 0.0756; neighbours 1 Cr at 1.61 Å, 1 Li at 1.96 Å
O ×2 at 0.1452 0.2816 0.3037; neighbours 1 Cr at 1.64 Å, 2 Li at 1.95 Å
O ×2 at 0.2368 0.0204 0.5723; neighbours 1 Cr at 1.61 Å, 1 Li at 1.96 Å
O ×2 at 0.4972 0.6572 0.5829; neighbours 1 Cr at 1.61 Å, 1 Li at 1.91 Å
O ×2 at 0.5673 0.3335 0.8930; neighbours 1 Cr at 1.61 Å, 1 Li at 1.93 Å
Volume 154.3 Å³ per formula unit, formation energy -470 kcal/mol

LiCr10O15
Space group Aem2 (No. 39), 104 atoms in the conventional cell
Cell: a = 9.335 Å, b = 11.361 Å, c = 10.132 Å
Li ×4 at 0.8792 0.2500 0.2295; neighbours 3 O at 1.90–2.04 Å
Cr ×4 at 0.1186 0.2500 0.0567; neighbours 6 O at 2.02–2.51 Å
Cr ×4 at 0.6157 0.2500 0.9373; neighbours 6 O at 1.91–2.07 Å
Cr ×8 at 0.3667 0.0093 0.9133; neighbours 6 O at 1.93–2.03 Å, 1 Cr at 2.50 Å
Cr ×8 at 0.8873 0.1214 0.8333; neighbours 6 O at 1.89–2.16 Å
Cr ×8 at 0.6043 0.3766 0.6680; neighbours 6 O at 1.91–2.12 Å
Cr ×8 at 0.1351 0.4931 0.5893; neighbours 6 O at 1.95–2.04 Å, 1 Cr at 2.53 Å
O ×4 at 0.5068 0.2500 0.0974; neighbours 3 Cr at 1.91 Å
O ×8 at 0.2582 0.1178 0.0200; neighbours 4 Cr at 1.93–2.02 Å
O ×8 at 0.7545 0.3802 0.9854; neighbours 4 Cr at 1.95–2.03 Å
O ×4 at 0.0000 0.5000 0.9309; neighbours 4 Cr at 2.00–2.04 Å
O ×4 at 0.0033 0.2500 0.8828; neighbours 3 Cr at 1.89–2.06 Å, 1 Li at 1.90 Å
O ×8 at 0.4881 0.8806 0.8442; neighbours 4 Cr at 1.97–2.01 Å
O ×8 at 0.7479 0.4927 0.7505; neighbours 4 Cr at 1.97–2.06 Å
O ×4 at 0.7347 0.2500 0.7648; neighbours 6 Cr at 2.07–2.51 Å
O ×8 at 0.0088 0.6194 0.6612; neighbours 4 Cr at 1.99–2.09 Å, 1 Li at 2.04 Å
O ×4 at 0.5000 0.0000 0.5708; neighbours 4 Cr at 1.97–2.03 Å
Volume 268.6 Å³ per formula unit, formation energy -1338 kcal/mol

LiCr3O8
Space group Pnma (No. 62), 48 atoms in the conventional cell
Cell: a = 14.245 Å, b = 5.497 Å, c = 7.797 Å
Li ×4 at 0.2756 0.7500 0.0163; neighbours 3 O at 1.95 Å
Cr ×4 at 0.0612 0.2500 0.7379; neighbours 6 O at 1.94–1.98 Å
Cr ×4 at 0.0861 0.2500 0.1519; neighbours 4 O at 1.61–1.68 Å
Cr ×4 at 0.1226 0.7500 0.5265; neighbours 4 O at 1.58–1.70 Å
O ×4 at 0.0102 0.7500 0.4780; neighbours 2 Cr at 1.65–1.97 Å
O ×8 at 0.0210 0.4960 0.1785; neighbours 2 Cr at 1.65–1.94 Å
O ×4 at 0.1304 0.2500 0.9526; neighbours 2 Cr at 1.68–1.94 Å
O ×8 at 0.1482 0.0086 0.6378; neighbours 2 Cr at 1.70–1.98 Å, 1 Li at 1.96 Å
O ×4 at 0.1731 0.2500 0.2842; neighbours 1 Cr at 1.61 Å, 1 Li at 1.95 Å
O ×4 at 0.1824 0.7500 0.3559; neighbours 1 Cr at 1.58 Å
Volume 152.6 Å³ per formula unit, formation energy -511 kcal/mol

Crystal structures (±3 kJ/mol per atom)

LiCr3O8
Space group Pnnm (No. 58), 24 atoms in the conventional cell
Cell: a = 6.126 Å, b = 8.208 Å, c = 5.451 Å
Li ×2 at 0.0000 0.0000 0.5000; neighbours 6 O at 2.04–2.12 Å
Cr ×4 at 0.2632 0.8569 0.0000; neighbours 4 O at 1.58–1.70 Å
Cr ×2 at 0.0000 0.5000 0.0000; neighbours 6 O at 1.97 Å
O ×4 at 0.5458 0.7624 0.5000; neighbours 2 Cr at 1.65–1.97 Å
O ×4 at 0.9758 0.7523 0.5000; neighbours 1 Cr at 1.58 Å, 1 Li at 2.04 Å
O ×8 at 0.7662 0.5251 0.2448; neighbours 2 Cr at 1.70–1.97 Å, 1 Li at 2.12 Å
Volume 137.0 Å³ per formula unit, formation energy -2206 kJ/mol

Li2CrO4
Space group Pc (No. 7), 56 atoms in the conventional cell
Cell: a = 7.577 Å, b = 9.591 Å, c = 9.416 Å, β = 91.90 °
Li ×2 at 0.5447 0.3281 0.4178; neighbours 4 O at 1.94–2.03 Å
Li ×2 at 0.6270 0.3665 0.8363; neighbours 4 O at 1.94–2.07 Å
Li ×2 at 0.4497 0.8578 0.1052; neighbours 4 O at 1.94–2.06 Å
Li ×2 at 0.2683 0.4082 0.0549; neighbours 4 O at 1.95–2.09 Å
Li ×2 at 0.1136 0.1046 0.4373; neighbours 4 O at 1.86–2.06 Å
Li ×2 at 0.1011 0.8809 0.6614; neighbours 4 O at 1.94–2.02 Å
Li ×2 at 0.9954 0.4178 0.6882; neighbours 4 O at 1.91–2.15 Å
Li ×2 at 0.9310 0.8310 0.4274; neighbours 4 O at 1.92–2.07 Å
Cr ×2 at 0.8222 0.8882 0.1378; neighbours 4 O at 1.60–1.71 Å
Cr ×2 at 0.6506 0.3962 0.1114; neighbours 4 O at 1.62–1.69 Å
Cr ×2 at 0.3243 0.8714 0.3980; neighbours 4 O at 1.61–1.69 Å
Cr ×2 at 0.1472 0.3581 0.3790; neighbours 4 O at 1.64–1.68 Å
O ×2 at 0.9554 0.0044 0.5441; neighbours 1 Cr at 1.71 Å, 3 Li at 1.86–2.00 Å
O ×2 at 0.9460 0.7736 0.2284; neighbours 1 Cr at 1.66 Å, 2 Li at 1.91–1.96 Å
O ×2 at 0.6776 0.8017 0.0369; neighbours 1 Cr at 1.65 Å, 2 Li at 1.94 Å
O ×2 at 0.7203 0.9787 0.2512; neighbours 1 Cr at 1.60 Å
O ×2 at 0.7587 0.5113 0.2124; neighbours 1 Cr at 1.66 Å, 2 Li at 1.94 Å
O ×2 at 0.7789 0.3051 0.0094; neighbours 1 Cr at 1.64 Å, 2 Li at 1.92–2.05 Å
O ×2 at 0.5375 0.2960 0.2125; neighbours 1 Cr at 1.62 Å, 1 Li at 1.96 Å
O ×2 at 0.5086 0.5228 0.4963; neighbours 1 Cr at 1.69 Å, 3 Li at 2.03–2.07 Å
O ×2 at 0.4415 0.0404 0.0126; neighbours 1 Cr at 1.61 Å, 1 Li at 1.96 Å
O ×2 at 0.4459 0.7724 0.2968; neighbours 1 Cr at 1.65 Å, 2 Li at 1.94–1.98 Å
O ×2 at 0.1841 0.7751 0.4933; neighbours 1 Cr at 1.69 Å, 3 Li at 1.95–2.07 Å
O ×2 at 0.2108 0.9837 0.2979; neighbours 1 Cr at 1.65 Å, 2 Li at 1.92–1.99 Å
O ×2 at 0.2208 0.4575 0.2522; neighbours 1 Cr at 1.64 Å, 2 Li at 1.96–2.15 Å
O ×2 at 0.3011 0.2586 0.4612; neighbours 1 Cr at 1.68 Å, 3 Li at 2.02–2.06 Å
O ×2 at 0.0047 0.2446 0.3124; neighbours 1 Cr at 1.64 Å, 2 Li at 1.95–2.02 Å
O ×2 at 0.0587 0.5393 0.9962; neighbours 1 Cr at 1.64 Å, 2 Li at 1.93–2.09 Å
Volume 85.5 Å³ per formula unit, formation energy -1347 kJ/mol